## Relaxed crystal structures (calculated, ±1.2 kcal/mol per atom)

Sr2CaTi6N2O11
Space group Cm (No. 8), 44 atoms in the conventional cell
Cell: a = 14.071 Å, b = 3.856 Å, c = 9.963 Å, β = 103.76 °
Sr ×2 at 0.0123 0.5000 0.4808; neighbours 10 O at 2.58–2.95 Å
Sr ×2 at 0.0400 0.5000 0.8186; neighbours 6 O at 2.51–2.81 Å, 2 N at 2.68 Å
Ca ×2 at 0.4804 0.0000 0.1348; neighbours 8 O at 2.40–2.62 Å
Ti ×2 at 0.3625 0.5000 0.9174; neighbours 4 O at 1.84–1.99 Å, 1 N at 1.99 Å
Ti ×2 at 0.3397 0.5000 0.5764; neighbours 5 O at 1.78–2.19 Å, 1 N at 1.97 Å
Ti ×2 at 0.2813 0.5000 0.2513; neighbours 6 O at 1.82–2.18 Å
Ti ×2 at 0.2385 0.0000 0.7312; neighbours 3 O at 1.91–2.35 Å, 3 N at 1.95–1.99 Å
Ti ×2 at 0.1815 0.0000 0.3942; neighbours 6 O at 1.80–2.20 Å
Ti ×2 at 0.1471 0.0000 0.0515; neighbours 1 N at 1.79 Å, 4 O at 1.92–2.04 Å
N ×2 at 0.2732 0.5000 0.7296; neighbours 4 Ti at 1.97–1.99 Å
N ×2 at 0.1748 0.0000 0.8849; neighbours 2 Ti at 1.79–1.95 Å, 2 Sr at 2.68 Å
O ×2 at 0.4645 0.5000 0.6697; neighbours 1 Ti at 1.78 Å, 4 Sr at 2.51–2.88 Å
O ×2 at 0.3912 0.5000 0.3912; neighbours 2 Ti at 1.82–2.14 Å, 2 Sr at 2.59 Å
O ×2 at 0.3507 0.5000 0.0969; neighbours 2 Ti at 1.84–2.01 Å, 2 Ca at 2.62 Å
O ×2 at 0.3776 0.0000 0.8872; neighbours 3 Ti at 1.97–2.19 Å, 1 Sr at 2.54 Å, 1 Ca at 2.55 Å
O ×2 at 0.3209 0.0000 0.5523; neighbours 4 Ti at 1.95–2.35 Å, 1 Sr at 2.94 Å
O ×2 at 0.2541 0.0000 0.2297; neighbours 4 Ti at 1.97–2.13 Å
O ×2 at 0.2045 0.5000 0.4128; neighbours 4 Ti at 1.96–2.19 Å, 1 Sr at 2.94 Å
O ×2 at 0.1424 0.5000 0.0976; neighbours 3 Ti at 1.99–2.18 Å, 1 Ca at 2.40 Å, 1 Sr at 2.81 Å
O ×2 at 0.1325 0.0000 0.5701; neighbours 2 Ti at 1.91–2.03 Å, 2 Sr at 2.58 Å
O ×2 at 0.0601 0.0000 0.2830; neighbours 1 Ti at 1.80 Å, 2 Ca at 2.52 Å, 2 Sr at 2.95 Å
O ×2 at 0.5076 0.5000 0.9843; neighbours 2 Ti at 1.92–1.99 Å, 2 Ca at 2.53 Å, 2 Sr at 2.65 Å
Volume 262.5 Å³ per formula unit, formation energy -1493 kcal/mol

---

Y4RuBr5
Space group P4_2/nnm (No. 134), 80 atoms in the conventional cell, origin choice 2
Cell: a = 11.623 Å, c = 16.920 Å
Y ×8 at 0.3629 0.6371 0.0204; neighbours 5 Br at 2.90–3.09 Å
Y ×8 at 0.3831 0.6169 0.3446; neighbours 3 Br at 3.01–3.14 Å
Y ×16 at 0.5817 0.6330 0.1731; neighbours 5 Br at 2.89–3.09 Å
Ru ×8 at 0.3527 0.6473 0.1798; neighbours 3 Ru at 3.37 Å
Br ×16 at 0.8470 0.6244 0.1610; neighbours 4 Y at 2.93–3.14 Å
Br ×8 at 0.6127 0.3873 0.1604; neighbours 3 Y at 2.89–3.09 Å
Br ×8 at 0.6214 0.3786 0.4777; neighbours 3 Y at 2.90–3.01 Å
Br ×8 at 0.6190 0.6190 0.0000; neighbours 4 Y at 2.97–3.00 Å
Volume 285.7 Å³ per formula unit, formation energy -364 kcal/mol
Same arrangement of atoms: Y4RuI5

---

Mg5FeN4
Space group Pmmn (No. 59), 20 atoms in the conventional cell, origin choice 2
Cell: a = 6.695 Å, b = 7.054 Å, c = 5.148 Å
Mg ×8 at 0.5034 0.5494 0.7510; neighbours 4 N at 2.08–2.36 Å
Mg ×2 at 0.7500 0.7500 0.2743; neighbours 4 N at 2.05–2.09 Å
Fe ×2 at 0.2500 0.7500 0.2817; neighbours 4 N at 2.06–2.12 Å
N ×4 at 0.0012 0.7500 0.0458; neighbours 5 Mg at 2.05–2.36 Å, 1 Fe at 2.06 Å
N ×4 at 0.7500 0.5017 0.4950; neighbours 5 Mg at 2.09–2.15 Å, 1 Fe at 2.12 Å
Volume 121.6 Å³ per formula unit, formation energy -135 kcal/mol

---

RbMg6C
Space group Amm2 (No. 38), 16 atoms in the conventional cell
Cell: a = 3.454 Å, b = 5.808 Å, c = 22.559 Å
Rb ×2 at 0.0000 0.5000 0.7093; neighbours 2 Rb at 3.45 Å, 6 Mg at 3.79–4.05 Å
Mg ×4 at 0.0000 0.7435 0.9578; neighbours 1 C at 2.28 Å, 10 Mg at 2.83–3.45 Å
Mg ×4 at 0.5000 0.2297 0.5626; neighbours 2 C at 2.26 Å, 6 Mg at 2.67–3.45 Å, 2 Rb at 4.05 Å
Mg ×2 at 0.5000 0.5000 0.8591; neighbours 8 Mg at 2.91–3.45 Å, 2 Rb at 3.79 Å
Mg ×2 at 0.5000 0.0000 0.8537; neighbours 8 Mg at 2.91–3.45 Å
C ×2 at 0.0000 0.0000 0.5368; neighbours 6 Mg at 2.26–2.28 Å
Volume 226.3 Å³ per formula unit, formation energy 65 kcal/mol

---

MgU8Se17
Space group C2/m (No. 12), 52 atoms in the conventional cell
Cell: a = 13.928 Å, b = 8.747 Å, c = 10.970 Å, β = 101.78 °
Mg ×2 at 0.5000 0.5000 0.0000; neighbours 6 Se at 2.52–2.62 Å
U ×8 at 0.4406 0.7435 0.2976; neighbours 8 Se at 2.88–3.07 Å
U ×4 at 0.7972 0.0000 0.5419; neighbours 8 Se at 2.84–2.95 Å
U ×4 at 0.3175 0.0000 0.9817; neighbours 8 Se at 2.80–3.13 Å
Se ×8 at 0.3730 0.8062 0.5328; neighbours 4 U at 2.89–2.97 Å
Se ×8 at 0.3637 0.6923 0.0349; neighbours 1 Mg at 2.62 Å, 3 U at 2.80–3.01 Å
Se ×4 at 0.7886 0.0000 0.2792; neighbours 4 U at 2.86–2.98 Å
Se ×4 at 0.9398 0.0000 0.7672; neighbours 1 Mg at 2.52 Å, 3 U at 2.84–2.88 Å
Se ×4 at 0.6976 0.0000 0.7529; neighbours 4 U at 2.93–2.96 Å
Se ×4 at 0.4794 0.0000 0.8317; neighbours 4 U at 2.99–3.13 Å
Se ×2 at 0.0000 0.0000 0.5000; neighbours 6 U at 2.95–3.07 Å
Volume 654.1 Å³ per formula unit, formation energy -939 kcal/mol

---

Na3CaTiP3O12
Space group Cc (No. 9), 240 atoms in the conventional cell
Cell: a = 15.272 Å, b = 8.973 Å, c = 21.856 Å, β = 93.40 °
Na ×4 at 0.4756 0.4253 0.4948; neighbours 7 O at 2.22–2.92 Å
Na ×4 at 0.3344 0.1063 0.8185; neighbours 6 O at 2.29–2.87 Å
Na ×4 at 0.6487 0.9743 0.1749; neighbours 5 O at 2.34–2.53 Å
Na ×4 at 0.1654 0.1294 0.2380; neighbours 8 O at 2.24–3.04 Å
Na ×4 at 0.4790 0.1329 0.2446; neighbours 6 O at 2.31–2.67 Å
Na ×4 at 0.6471 0.6559 0.5741; neighbours 7 O at 2.27–3.01 Å
Na ×4 at 0.3388 0.6687 0.5594; neighbours 8 O at 2.27–2.92 Å
Na ×4 at 0.4979 0.2063 0.9292; neighbours 9 O at 2.33–3.02 Å
Na ×4 at 0.1587 0.1400 0.9248; neighbours 7 O at 2.33–2.76 Å
Ca ×4 at 0.9896 0.9926 0.3478; neighbours 7 O at 2.21–2.90 Å
Ca ×4 at 0.3174 0.0280 0.6649; neighbours 7 O at 2.28–2.81 Å
Ca ×4 at 0.6779 0.0127 0.0299; neighbours 6 O at 2.15–2.41 Å
Ti ×4 at 0.9800 0.0137 0.6645; neighbours 5 O at 1.81–1.99 Å
Ti ×4 at 0.3515 0.0018 0.9847; neighbours 6 O at 1.89–2.08 Å
Ti ×4 at 0.6697 0.9892 0.3239; neighbours 6 O at 1.87–2.08 Å
P ×4 at 0.6395 0.3152 0.2555; neighbours 4 O at 1.50–1.59 Å
P ×4 at 0.8333 0.8376 0.2439; neighbours 4 O at 1.49–1.63 Å
P ×4 at 0.4963 0.7841 0.2637; neighbours 4 O at 1.51–1.58 Å
P ×4 at 0.4885 0.8266 0.5894; neighbours 4 O at 1.50–1.61 Å
P ×4 at 0.1857 0.8576 0.5730; neighbours 4 O at 1.50–1.62 Å
P ×4 at 0.3593 0.2962 0.5749; neighbours 4 O at 1.50–1.57 Å
P ×4 at 0.8091 0.8393 0.9193; neighbours 4 O at 1.49–1.58 Å
P ×4 at 0.5202 0.8766 0.9210; neighbours 4 O at 1.48–1.61 Å
P ×4 at 0.6797 0.2967 0.9239; neighbours 4 O at 1.50–1.57 Å
O ×4 at 0.1169 0.8852 0.3149; neighbours 1 P at 1.50 Å, 1 Ca at 2.32 Å, 2 Na at 2.46–2.89 Å
O ×4 at 0.4068 0.3355 0.2922; neighbours 1 P at 1.49 Å, 1 Ca at 2.21 Å, 1 Na at 2.40 Å
O ×4 at 0.4644 0.7463 0.3259; neighbours 1 P at 1.51 Å, 2 Na at 2.33–2.38 Å, 1 Ca at 2.35 Å
O ×4 at 0.8742 0.0815 0.6853; neighbours 1 P at 1.63 Å, 1 Ti at 1.81 Å, 1 Na at 2.88 Å
O ×4 at 0.5641 0.6405 0.7053; neighbours 1 P at 1.59 Å, 1 Ti at 1.90 Å, 2 Na at 2.59–2.94 Å
O ×4 at 0.5086 0.3687 0.7294; neighbours 1 P at 1.58 Å, 1 Ti at 1.96 Å, 1 Na at 2.39 Å, 1 Ca at 2.90 Å
O ×4 at 0.4333 0.8831 0.6388; neighbours 1 P at 1.50 Å, 1 Ca at 2.29 Å, 2 Na at 2.38–2.92 Å
O ×4 at 0.1747 0.9483 0.6315; neighbours 1 P at 1.53 Å, 2 Na at 2.27–2.44 Å, 1 Ca at 2.37 Å
O ×4 at 0.2874 0.2465 0.6145; neighbours 1 P at 1.51 Å, 1 Ca at 2.28 Å, 1 Na at 2.41 Å
O ×4 at 0.2766 0.0836 0.0463; neighbours 1 P at 1.62 Å, 1 Ti at 1.96 Å, 2 Na at 2.43–3.01 Å, 1 Ca at 2.81 Å
O ×4 at 0.4437 0.1413 0.0247; neighbours 1 P at 1.56 Å, 1 Ti at 2.04 Å, 2 Na at 2.36–2.49 Å
O ×4 at 0.3891 0.8402 0.0360; neighbours 1 P at 1.57 Å, 1 Ti at 1.90 Å, 1 Na at 2.89 Å
O ×4 at 0.7485 0.8673 0.9690; neighbours 1 P at 1.49 Å, 1 Ca at 2.19 Å, 2 Na at 2.36–2.61 Å
O ×4 at 0.5662 0.9136 0.9807; neighbours 1 P at 1.48 Å, 1 Ca at 2.15 Å, 1 Na at 3.02 Å
O ×4 at 0.6491 0.2248 0.9812; neighbours 1 P at 1.51 Å, 1 Ca at 2.21 Å, 2 Na at 2.30–2.52 Å
O ×4 at 0.5740 0.0510 0.3673; neighbours 1 P at 1.61 Å, 1 Ti at 1.87 Å, 1 Na at 2.95 Å
O ×4 at 0.7579 0.1221 0.3563; neighbours 1 P at 1.58 Å, 1 Ti at 1.90 Å, 1 Na at 2.85 Å
O ×4 at 0.7026 0.8256 0.3759; neighbours 1 P at 1.57 Å, 1 Ti at 1.91 Å
O ×4 at 0.5099 0.2878 0.4098; neighbours 1 P at 1.50 Å, 1 Ca at 2.29 Å, 2 Na at 2.32–2.37 Å
O ×4 at 0.8975 0.0840 0.4241; neighbours 1 P at 1.51 Å, 2 Na at 2.37–2.43 Å, 1 Ca at 2.39 Å
O ×4 at 0.1083 0.1038 0.3972; neighbours 1 P at 1.50 Å, 1 Ca at 2.28 Å, 2 Na at 2.38–2.52 Å
O ×4 at 0.4885 0.6479 0.5926; neighbours 1 P at 1.61 Å, 1 Ti at 1.99 Å, 3 Na at 2.36–2.92 Å
O ×4 at 0.1162 0.8975 0.5244; neighbours 1 P at 1.50 Å, 3 Na at 2.22–2.59 Å
O ×4 at 0.4440 0.3499 0.6132; neighbours 1 P at 1.57 Å, 1 Ti at 1.91 Å, 1 Na at 2.74 Å
O ×4 at 0.3068 0.8187 0.7258; neighbours 1 P at 1.51 Å, 2 Na at 2.24–2.67 Å, 1 Ca at 2.31 Å
O ×4 at 0.2271 0.1288 0.7368; neighbours 1 P at 1.51 Å, 1 Ca at 2.33 Å, 2 Na at 2.36–2.50 Å
O ×4 at 0.4327 0.1106 0.7304; neighbours 1 P at 1.51 Å, 2 Na at 2.31–2.51 Å, 1 Ca at 2.32 Å
O ×4 at 0.3220 0.1667 0.9196; neighbours 1 P at 1.56 Å, 1 Ti at 2.08 Å, 3 Na at 2.29–2.71 Å
O ×4 at 0.4305 0.9589 0.9177; neighbours 1 P at 1.55 Å, 1 Ti at 1.99 Å, 2 Na at 2.45–2.87 Å
O ×4 at 0.2632 0.8909 0.9407; neighbours 1 P at 1.56 Å, 1 Ti at 1.89 Å, 1 Na at 2.76 Å
O ×4 at 0.6986 0.8058 0.0910; neighbours 1 P at 1.53 Å, 1 Ca at 2.30 Å, 2 Na at 2.30–2.53 Å
O ×4 at 0.5827 0.1208 0.0964; neighbours 1 P at 1.51 Å, 2 Na at 2.30–2.34 Å, 1 Ca at 2.33 Å
O ×4 at 0.8315 0.0766 0.0336; neighbours 1 P at 1.50 Å, 2 Na at 2.27–2.40 Å, 1 Ca at 2.41 Å
O ×4 at 0.6330 0.1427 0.2576; neighbours 1 P at 1.55 Å, 1 Ti at 2.05 Å, 2 Na at 2.35–2.38 Å
O ×4 at 0.7536 0.9308 0.2580; neighbours 1 P at 1.52 Å, 1 Ti at 2.05 Å, 2 Na at 2.38–3.04 Å
O ×4 at 0.5901 0.8525 0.2675; neighbours 1 P at 1.56 Å, 1 Ti at 2.08 Å, 2 Na at 2.42–2.51 Å
Volume 249.1 Å³ per formula unit, formation energy -1280 kcal/mol

## Relaxed crystal structures (±0.03 eV/atom)

SrCa7Mn5Ti3O23
Space group P1 (No. 1), 156 atoms in the conventional cell
Cell: a = 10.707 Å, b = 10.715 Å, c = 15.213 Å, α = 89.97 °, β = 89.92 °, γ = 89.58 °
Sr: neighbours 8 to 12 O at 2.35–3.19 Å
Ca: neighbours 8 to 12 O at 2.26–3.15 Å
Ti: neighbours 4 to 6 O at 1.76–2.31 Å
Mn: neighbours 4 to 6 O at 1.81–2.23 Å
O: neighbours 0 to 2 Ti at 1.76–2.31 Å, 0 to 4 Ca at 2.26–3.15 Å, 0 to 3 Sr at 2.35–3.19 Å, 0 to 2 Mn at 1.81–2.23 Å
Volume 436.3 Å³ per formula unit, formation energy -2.882 eV/atom

---

SrCaMnTiO5
Space group P1 (No. 1), 144 atoms in the conventional cell
Cell: a = 10.934 Å, b = 11.135 Å, c = 17.314 Å, α = 108.73 °, β = 108.27 °, γ = 90.02 °
Sr: neighbours 9 O at 2.32–3.20 Å
Ca: neighbours 8 to 9 O at 2.20–3.14 Å
Ti: neighbours 6 O at 1.86–2.06 Å
Mn: neighbours 4 O at 2.01–2.10 Å
O: neighbours 0 to 2 Ti at 1.86–2.06 Å, 0 to 4 Ca at 2.20–3.14 Å, 0 to 4 Sr at 2.32–3.20 Å, 0 to 2 Mn at 2.01–2.10 Å
Volume 117.7 Å³ per formula unit, formation energy -3.049 eV/atom

---

Sr3CaMnTi3O12
Space group P1 (No. 1), 40 atoms in the conventional cell
Cell: a = 7.686 Å, b = 7.689 Å, c = 7.709 Å, α = 89.98 °, β = 89.98 °, γ = 90.00 °
Sr ×1 at 0.7499 0.2441 0.7498
Sr ×1 at 0.2490 0.2449 0.7611
Sr ×1 at 0.2491 0.2479 0.2518
Sr ×1 at 0.7493 0.7520 0.7431
Sr ×1 at 0.2492 0.7526 0.7521
Sr ×1 at 0.7485 0.7525 0.2400
Ca ×1 at 0.7487 0.2408 0.2452
Ca ×1 at 0.2486 0.7532 0.2355
Ti ×1 at 0.0004 0.9955 0.4939
Ti ×1 at 0.4971 0.9964 0.4944
Ti ×1 at 0.9976 0.4984 0.9977
Ti ×1 at 0.4997 0.4986 0.9973
Ti ×1 at 0.9966 0.4976 0.4924
Ti ×1 at 0.4947 0.4971 0.4937
Mn ×1 at 0.9991 0.9990 0.9993
Mn ×1 at 0.5001 0.9990 0.9992
O ×1 at 0.0162 0.2462 0.0161
O ×1 at 0.4843 0.2462 0.0179
O ×1 at 0.9730 0.2515 0.4787
O ×1 at 0.5302 0.2515 0.4775
O ×1 at 0.9805 0.7546 0.9887
O ×1 at 0.5199 0.7547 0.9870
O ×1 at 0.0265 0.7528 0.5125
O ×1 at 0.4774 0.7528 0.5150
O ×1 at 0.9934 0.0134 0.7563
O ×1 at 0.5071 0.0152 0.7564
O ×1 at 0.0117 0.9835 0.2470
O ×1 at 0.4888 0.9821 0.2473
O ×1 at 0.9797 0.4892 0.7536
O ×1 at 0.5230 0.4878 0.7538
O ×1 at 0.0306 0.5211 0.2514
O ×1 at 0.4722 0.5227 0.2517
O ×1 at 0.7503 0.0247 0.0185
O ×1 at 0.2503 0.9763 0.9975
O ×1 at 0.7510 0.9793 0.4932
O ×1 at 0.2509 0.0293 0.5090
O ×1 at 0.7507 0.4792 0.0344
O ×1 at 0.2508 0.5158 0.9829
O ×1 at 0.7520 0.5272 0.4811
O ×1 at 0.2519 0.4732 0.5260
Volume 227.8 Å³ per formula unit, formation energy -3.231 eV/atom

## Relaxed crystal structure (±0.03 eV per atom)

### Ba2SrTi3O9
Space group Cmm2 (No. 35), 30 atoms in the conventional cell
Cell: a = 5.570 Å, b = 16.691 Å, c = 4.000 Å
Ba ×4 at 0.5000 0.3331 0.9931
Sr ×2 at 0.5000 0.0000 0.0032
Ti ×4 at 0.0000 0.3351 0.5093
Ti ×2 at 0.0000 0.0000 0.5097
O ×4 at 0.0000 0.3367 0.9689
O ×2 at 0.0000 0.0000 0.9682
O ×8 at 0.2470 0.4182 0.4740
O ×4 at 0.7500 0.2500 0.4790
Volume 185.9 Å³ per formula unit, formation energy -51.75 eV per formula unit

## Crystal structures of SrTi2O5 (±7 meV/atom)

A) Cm, 111.3 Å³ per formula unit, relative energy 10 meV/atom
   Sr: 9 O at 2.48–3.14 Å
   Ti: 5 to 6 O at 1.71–2.27 Å, 0 to 1 Ti at 2.90 Å
   O: 1 to 5 Ti at 1.71–2.27 Å, 0 to 4 Sr at 2.48–3.14 Å

B) P1, 120.2 Å³ per formula unit, relative energy 0 meV/atom
   Sr: 7 to 9 O at 2.41–3.35 Å
   Ti: 5 to 6 O at 1.69–2.67 Å
   O: 1 to 3 Ti at 1.69–2.67 Å, 0 to 4 Sr at 2.41–3.35 Å